Crystal structures (calculated, ±0.7 kcal/mol per atom)

AgCNO
Space group P1 (No. 1), 4 atoms in the conventional cell
Cell: a = 3.047 Å, b = 3.047 Å, c = 7.772 Å, α = 81.32 °, β = 88.22 °, γ = 90.00 °
Ag ×1 at 0.1540 0.9647 0.0039; neighbours 4 N at 2.15 Å
C ×1 at 0.1232 0.2250 0.5664; neighbours 1 O at 1.13 Å
N ×1 at 0.6537 0.4642 0.0056; neighbours 4 Ag at 2.15 Å
O ×1 at 0.0689 0.3461 0.4242; neighbours 1 C at 1.13 Å
Volume 71.3 Å³ per formula unit, formation energy 71 kcal/mol

Ag4CN3O9
Space group P-1 (No. 2), 34 atoms in the conventional cell
Cell: a = 7.783 Å, b = 7.892 Å, c = 7.972 Å, α = 108.34 °, β = 105.39 °, γ = 105.28 °
Ag ×2 at 0.2753 0.2718 0.2624; neighbours 4 O at 2.40–2.76 Å, 2 C at 2.47–2.57 Å
Ag ×2 at 0.7503 0.8446 0.1420; neighbours 1 C at 2.19 Å, 3 O at 2.32–2.64 Å
Ag ×2 at 0.8638 0.1317 0.7392; neighbours 1 C at 2.18 Å, 3 O at 2.33–2.76 Å
Ag ×2 at 0.1453 0.7712 0.8709; neighbours 3 O at 2.37–2.67 Å, 2 C at 2.53–2.58 Å
C ×2 at 0.9829 0.9550 0.0514; neighbours 1 C at 1.28 Å, 6 Ag at 2.18–2.58 Å
N ×2 at 0.8401 0.6273 0.3959; neighbours 3 O at 1.25 Å
N ×2 at 0.6362 0.3881 0.8444; neighbours 3 O at 1.24–1.26 Å
N ×2 at 0.3905 0.8444 0.6346; neighbours 3 O at 1.24 Å
O ×2 at 0.4358 0.7586 0.1278; neighbours 1 N at 1.26 Å, 2 Ag at 2.32–2.67 Å
O ×2 at 0.7578 0.1259 0.4344; neighbours 1 N at 1.26 Å, 2 Ag at 2.33–2.64 Å
O ×2 at 0.1308 0.4497 0.7518; neighbours 1 N at 1.25 Å, 2 Ag at 2.37–2.76 Å
O ×2 at 0.8323 0.7908 0.4363; neighbours 1 N at 1.25 Å, 1 Ag at 2.46 Å
O ×2 at 0.7986 0.4261 0.8363; neighbours 1 N at 1.24 Å, 1 Ag at 2.44 Å
O ×2 at 0.4293 0.8383 0.7947; neighbours 1 N at 1.25 Å, 2 Ag at 2.42–2.76 Å
O ×2 at 0.8199 0.5431 0.5024; neighbours 1 N at 1.25 Å, 1 Ag at 2.40 Å
O ×2 at 0.5454 0.4942 0.8261; neighbours 1 N at 1.25 Å, 1 Ag at 2.42 Å
O ×2 at 0.4987 0.8224 0.5463; neighbours 1 N at 1.24 Å, 1 Ag at 2.44 Å
Volume 207.3 Å³ per formula unit, formation energy -60 kcal/mol